# Crystal structures (computed, from a machine-learned potential, ±5 kJ/mol per atom)

Er5Rh3
Space group P6_3/mcm (No. 193), 16 atoms in the conventional cell
Cell: a = 8.116 Å, c = 6.167 Å
Er ×6 at 0.2509 0.0000 0.2500
Er ×4 at 0.3333 0.6667 0.0000
Rh ×6 at 0.3968 0.3968 0.2500
Volume 175.9 Å³ per formula unit, formation energy -558 kJ/mol

---

Er3Rh
Space group Pnma (No. 62), 16 atoms in the conventional cell
Cell: a = 7.063 Å, b = 9.211 Å, c = 6.217 Å
Er ×8 at 0.6784 0.5619 0.1698
Er ×4 at 0.4655 0.2500 0.3679
Rh ×4 at 0.1150 0.2500 0.5500
Volume 101.1 Å³ per formula unit, formation energy -201 kJ/mol

---

ErRh
Space group Pm-3m (No. 221), 2 atoms in the conventional cell
Cell: a = 3.358 Å
Er ×1 at 0.0000 0.0000 0.0000
Rh ×1 at 0.5000 0.5000 0.5000
Volume 37.9 Å³ per formula unit, formation energy -177 kJ/mol

---

Er4Rh
Space group Fd-3m (No. 227), 40 atoms in the conventional cell, origin choice 2
Cell: a = 10.585 Å
Er ×32 at 0.7637 0.7637 0.7637
Rh ×8 at 0.8750 0.8750 0.3750
Volume 148.3 Å³ per formula unit, formation energy 60 kJ/mol

---

Er2RuRh
Space group Fm-3m (No. 225), 16 atoms in the conventional cell
Cell: a = 6.691 Å
Er ×8 at 0.7500 0.7500 0.2500
Ru ×4 at 0.5000 0.5000 0.0000
Rh ×4 at 0.5000 0.5000 0.5000
Volume 74.9 Å³ per formula unit, formation energy -256 kJ/mol

---

ErRh2Sb
Space group Fm-3m (No. 225), 16 atoms in the conventional cell
Cell: a = 6.534 Å
Er ×4 at 0.5000 0.0000 0.0000
Sb ×4 at 0.0000 0.0000 0.0000
Rh ×8 at 0.2500 0.2500 0.2500
Volume 69.7 Å³ per formula unit, formation energy -313 kJ/mol